Crystal structures (computed, ±0.7 kcal/mol per atom)

### LiSn2P3O12
Space group P2_1/c (No. 14), 72 atoms in the conventional cell
Cell: a = 8.430 Å, b = 8.694 Å, c = 14.537 Å, β = 124.61 °
Li ×4 at 0.9901 0.7107 0.6758; neighbours 4 O at 1.95–2.01 Å
Sn ×4 at 0.3702 0.9694 0.1193; neighbours 6 O at 1.99–2.04 Å
Sn ×4 at 0.1435 0.5351 0.8898; neighbours 6 O at 1.97–2.05 Å
P ×4 at 0.4584 0.2489 0.9927; neighbours 4 O at 1.51–1.55 Å
P ×4 at 0.7480 0.1211 0.3503; neighbours 4 O at 1.51–1.54 Å
P ×4 at 0.0371 0.3866 0.6458; neighbours 4 O at 1.52–1.54 Å
O ×4 at 0.8076 0.6246 0.3766; neighbours 1 P at 1.52 Å, 1 Sn at 2.04 Å
O ×4 at 0.3941 0.6259 0.9394; neighbours 1 P at 1.52 Å, 1 Sn at 1.97 Å
O ×4 at 0.5280 0.8114 0.1011; neighbours 1 P at 1.52 Å, 1 Sn at 2.03 Å
O ×4 at 0.1024 0.9136 0.6761; neighbours 1 P at 1.54 Å, 1 Li at 2.00 Å, 1 Sn at 2.02 Å
O ×4 at 0.4864 0.1252 0.0739; neighbours 1 P at 1.51 Å, 1 Sn at 1.99 Å
O ×4 at 0.7129 0.2940 0.3266; neighbours 1 P at 1.53 Å, 1 Sn at 2.02 Å
O ×4 at 0.8397 0.0913 0.4736; neighbours 1 P at 1.52 Å, 1 Sn at 1.97 Å
O ×4 at 0.0959 0.5077 0.7371; neighbours 1 P at 1.54 Å, 1 Li at 1.95 Å, 1 Sn at 2.03 Å
O ×4 at 0.0113 0.2314 0.6869; neighbours 1 P at 1.54 Å, 1 Li at 2.01 Å, 1 Sn at 2.05 Å
O ×4 at 0.2541 0.3189 0.9363; neighbours 1 P at 1.55 Å, 1 Li at 1.99 Å, 1 Sn at 2.04 Å
O ×4 at 0.5713 0.0206 0.2805; neighbours 1 P at 1.51 Å, 1 Sn at 2.01 Å
O ×4 at 0.8456 0.4408 0.5440; neighbours 1 P at 1.52 Å, 1 Sn at 2.03 Å
Volume 219.2 Å³ per formula unit, formation energy −993 kcal/mol

### Tl4GeI6
Space group P4/mnc (No. 128), 22 atoms in the conventional cell
Cell: a = 8.924 Å, c = 9.827 Å
Tl ×8 at 0.6476 0.1476 0.2500; neighbours 8 I at 3.43–3.90 Å
Ge ×2 at 0.5000 0.5000 0.0000; neighbours 6 I at 2.95–3.02 Å
I ×4 at 0.5000 0.5000 0.3001; neighbours 1 Ge at 2.95 Å, 4 Tl at 3.44 Å
I ×8 at 0.6387 0.8089 0.0000; neighbours 1 Ge at 3.02 Å, 6 Tl at 3.43–3.90 Å
Volume 391.3 Å³ per formula unit, formation energy −143 kcal/mol

### Ba3Fe2Br2O5
Space group I2_13 (No. 199), 48 atoms in the conventional cell
Cell: a = 10.027 Å
Ba ×12 at 0.2500 0.4041 0.0000; neighbours 5 O at 2.63–3.25 Å, 4 Br at 3.29–3.51 Å
Fe ×8 at 0.9053 0.5947 0.4053; neighbours 4 O at 1.83–1.87 Å
Br ×8 at 0.3088 0.6912 0.1912; neighbours 6 Ba at 3.29–3.51 Å
O ×8 at 0.4895 0.4895 0.4895; neighbours 1 Fe at 1.83 Å, 3 Ba at 2.63 Å
O ×12 at 0.2500 0.8621 0.5000; neighbours 2 Fe at 1.87 Å, 3 Ba at 2.67–3.25 Å
Volume 252.0 Å³ per formula unit, formation energy −684 kcal/mol